## Relaxed crystal structures (computed, ±0.05 eV per atom)

### Mn6ZnGaC2
Space group Cm (No. 8), 20 atoms in the conventional cell
Cell: a = 7.385 Å, b = 4.170 Å, c = 7.836 Å, β = 90.05 °
Mn ×2 at 0.5437 0.0000 0.0511; neighbours 8 Mn at 2.61–3.20 Å, 3 Zn at 2.72–2.77 Å, 3 Ga at 2.74–2.76 Å
Mn ×2 at 0.8744 0.0000 0.3086; neighbours 2 C at 2.14 Å, 9 Mn at 2.43–3.29 Å, 3 Zn at 2.53–2.59 Å
Mn ×2 at 0.8764 0.0000 0.7894; neighbours 2 C at 2.12 Å, 9 Mn at 2.43–3.27 Å, 3 Ga at 2.54–2.59 Å
Mn ×2 at 0.7396 0.5000 0.5502; neighbours 4 C at 2.14–2.16 Å, 1 Zn at 2.66 Å, 1 Ga at 2.67 Å, 12 Mn at 2.67–3.29 Å
Mn ×2 at 0.5564 0.0000 0.7171; neighbours 2 C at 2.00 Å, 8 Mn at 2.43–2.81 Å, 3 Ga at 2.73–2.89 Å
Mn ×2 at 0.5550 0.0000 0.3836; neighbours 2 C at 1.99 Å, 8 Mn at 2.43–2.81 Å, 3 Zn at 2.73–2.89 Å
Zn ×2 at 0.7094 0.5000 0.2115; neighbours 1 Ga at 2.52 Å, 10 Mn at 2.53–2.89 Å
Ga ×2 at 0.7112 0.5000 0.8894; neighbours 1 Zn at 2.52 Å, 10 Mn at 2.54–2.89 Å
C ×4 at 0.9670 0.1741 0.5496; neighbours 1 C at 1.45 Å, 6 Mn at 1.99–2.16 Å
Volume 120.7 Å³ per formula unit, formation energy 1.05 eV per formula unit

---

### CdC4As2N4SO2F12
Space group Pnma (No. 62), 104 atoms in the conventional cell
Cell: a = 14.464 Å, b = 8.190 Å, c = 13.125 Å
Cd ×4 at 0.8089 0.2500 0.9042; neighbours 4 N at 2.30–2.41 Å, 1 O at 2.30 Å, 2 F at 2.47 Å
As ×4 at 0.8679 0.2500 0.5917; neighbours 6 F at 1.72 Å
As ×4 at 0.4141 0.2500 0.3590; neighbours 6 F at 1.71–1.76 Å
C ×8 at 0.7016 0.1654 0.3685; neighbours 1 N at 1.15 Å, 1 C at 1.39 Å
C ×4 at 0.1162 0.2500 0.7642; neighbours 1 N at 1.15 Å, 1 C at 1.39 Å
C ×4 at 0.0337 0.2500 0.8180; neighbours 1 N at 1.15 Å, 1 C at 1.39 Å
S ×4 at 0.0999 0.2500 0.4276; neighbours 2 O at 1.42–1.45 Å
N ×8 at 0.2012 0.4744 0.1262; neighbours 1 C at 1.15 Å, 1 Cd at 2.30 Å
N ×4 at 0.3173 0.7500 0.2161; neighbours 1 C at 1.15 Å, 1 Cd at 2.41 Å
N ×4 at 0.9632 0.2500 0.8582; neighbours 1 C at 1.15 Å, 1 Cd at 2.31 Å
O ×4 at 0.8184 0.7500 0.5090; neighbours 1 S at 1.45 Å, 1 Cd at 2.30 Å
O ×4 at 0.8864 0.7500 0.6797; neighbours 1 S at 1.42 Å
F ×8 at 0.1492 0.6026 0.3164; neighbours 1 As at 1.72 Å
F ×4 at 0.2510 0.2500 0.9351; neighbours 1 As at 1.73 Å
F ×4 at 0.9848 0.2500 0.6181; neighbours 1 As at 1.73 Å
F ×8 at 0.3738 0.3950 0.4472; neighbours 1 As at 1.76 Å, 1 Cd at 2.47 Å
F ×8 at 0.3849 0.3993 0.9987; neighbours 1 As at 1.72 Å
F ×8 at 0.4503 0.4029 0.2802; neighbours 1 As at 1.71 Å
F ×4 at 0.0189 0.2500 0.0794; neighbours 1 As at 1.72 Å
F ×4 at 0.6921 0.7500 0.6982; neighbours 1 As at 1.71 Å
Volume 388.7 Å³ per formula unit, formation energy -33.27 eV per formula unit

---

### Cs2Na2SrB18O30
Space group P2_1/c (No. 14), 106 atoms in the conventional cell
Cell: a = 8.437 Å, b = 8.500 Å, c = 17.144 Å, β = 92.54 °
Cs ×4 at 0.4982 0.4612 0.8038; neighbours 14 O at 2.99–4.06 Å
Na ×4 at 0.7742 0.2620 0.6186; neighbours 6 O at 2.28–2.44 Å
Sr ×2 at 0.0000 0.0000 0.0000; neighbours 12 O at 2.57–3.35 Å
B ×4 at 0.8306 0.6500 0.9187; neighbours 4 O at 1.46–1.48 Å
B ×4 at 0.8219 0.6207 0.0597; neighbours 3 O at 1.34–1.40 Å
B ×4 at 0.7808 0.3943 0.9755; neighbours 3 O at 1.35–1.39 Å
B ×4 at 0.6684 0.1399 0.9164; neighbours 4 O at 1.46 Å
B ×4 at 0.6232 0.8571 0.9076; neighbours 3 O at 1.34–1.40 Å
B ×4 at 0.4012 0.0382 0.8975; neighbours 3 O at 1.35–1.40 Å
B ×4 at 0.0444 0.1903 0.7103; neighbours 3 O at 1.35–1.41 Å
B ×4 at 0.1469 0.1636 0.8439; neighbours 4 O at 1.45–1.47 Å
B ×4 at 0.8615 0.1746 0.8148; neighbours 3 O at 1.35–1.39 Å
O ×4 at 0.6706 0.7084 0.8984; neighbours 2 B at 1.34–1.46 Å, 1 Cs at 2.99 Å
O ×4 at 0.9497 0.7118 0.8680; neighbours 2 B at 1.36–1.46 Å, 1 Na at 2.37 Å, 1 Sr at 3.35 Å
O ×4 at 0.8795 0.7022 0.9984; neighbours 2 B at 1.37–1.48 Å, 1 Sr at 2.73 Å
O ×4 at 0.8208 0.4777 0.9127; neighbours 2 B at 1.35–1.47 Å, 1 Cs at 3.23 Å
O ×4 at 0.8092 0.6776 0.1323; neighbours 2 B at 1.34–1.45 Å, 1 Cs at 3.09 Å
O ×4 at 0.7676 0.4671 0.0478; neighbours 2 B at 1.39 Å, 1 Na at 2.29 Å, 1 Cs at 3.52 Å
O ×4 at 0.7502 0.2362 0.9761; neighbours 2 B at 1.37–1.46 Å, 1 Na at 2.44 Å, 1 Sr at 2.93 Å, 1 Cs at 4.04 Å
O ×4 at 0.7167 0.9772 0.9349; neighbours 2 B at 1.36–1.47 Å, 1 Sr at 2.60 Å
O ×4 at 0.4954 0.1601 0.9189; neighbours 2 B at 1.35–1.47 Å, 1 Cs at 3.23 Å
O ×4 at 0.7090 0.1778 0.8359; neighbours 2 B at 1.35–1.47 Å, 2 Cs at 3.03–3.44 Å
O ×4 at 0.4664 0.8900 0.8837; neighbours 2 B at 1.40 Å, 1 Na at 2.30 Å, 2 Cs at 3.30–3.91 Å
O ×4 at 0.2407 0.0418 0.8854; neighbours 2 B at 1.36–1.47 Å, 1 Na at 2.38 Å, 1 Sr at 2.91 Å, 1 Cs at 4.06 Å
O ×4 at 0.8919 0.2127 0.7383; neighbours 2 B at 1.39–1.41 Å, 1 Na at 2.28 Å, 1 Cs at 3.96 Å
O ×4 at 0.1676 0.1524 0.7596; neighbours 2 B at 1.35–1.47 Å, 2 Cs at 3.47–3.88 Å
O ×4 at 0.9830 0.1290 0.8641; neighbours 2 B at 1.36–1.47 Å, 1 Sr at 2.57 Å
Volume 614.1 Å³ per formula unit, formation energy -147.10 eV per formula unit

---

### NaLi2Al3Si3O12
Space group Cmm2 (No. 35), 168 atoms in the conventional cell
Cell: a = 17.117 Å, b = 17.123 Å, c = 11.573 Å
Na ×8 at 0.7039 0.8383 0.4990; neighbours 3 O at 2.19–2.35 Å
Li ×4 at 0.6915 0.0000 0.8210; neighbours 3 O at 1.93–2.11 Å
Li ×4 at 0.0000 0.6973 0.8169; neighbours 3 O at 1.94–2.06 Å
Li ×4 at 0.6907 0.0000 0.1817; neighbours 3 O at 1.83–1.91 Å
Li ×4 at 0.0000 0.6940 0.1836; neighbours 3 O at 1.82–1.91 Å
Al ×8 at 0.6846 0.8177 0.8142; neighbours 4 O at 1.67–1.77 Å
Al ×8 at 0.0894 0.5903 0.3488; neighbours 4 O at 1.72–1.77 Å
Al ×8 at 0.3166 0.1819 0.1781; neighbours 4 O at 1.66–1.81 Å
Si ×8 at 0.7788 0.0892 0.9989; neighbours 4 O at 1.61–1.64 Å
Si ×8 at 0.9105 0.2245 0.9988; neighbours 4 O at 1.61–1.64 Å
Si ×8 at 0.0859 0.5869 0.6366; neighbours 4 O at 1.57–1.66 Å
O ×4 at 0.8129 0.0000 0.9939; neighbours 2 Si at 1.64 Å
O ×8 at 0.8514 0.1504 0.9974; neighbours 2 Si at 1.62 Å
O ×4 at 0.0000 0.8083 0.9931; neighbours 2 Si at 1.63 Å
O ×8 at 0.7243 0.9008 0.8838; neighbours 1 Si at 1.64 Å, 1 Al at 1.77 Å, 1 Li at 1.93 Å
O ×8 at 0.1010 0.7220 0.8829; neighbours 1 Si at 1.64 Å, 1 Al at 1.77 Å, 1 Li at 1.94 Å
O ×4 at 0.2500 0.2500 0.7754; neighbours 2 Al at 1.67 Å
O ×8 at 0.6510 0.8559 0.6832; neighbours 1 Si at 1.58 Å, 1 Al at 1.75 Å, 1 Na at 2.34 Å
O ×4 at 0.6035 0.0000 0.6938; neighbours 2 Si at 1.66 Å, 1 Li at 2.11 Å
O ×4 at 0.0000 0.6150 0.6876; neighbours 2 Si at 1.66 Å, 1 Li at 2.06 Å
O ×8 at 0.5900 0.9145 0.5015; neighbours 1 Si at 1.57 Å, 1 Al at 1.77 Å, 1 Na at 2.35 Å
O ×4 at 0.6167 0.0000 0.2959; neighbours 2 Al at 1.73 Å, 1 Li at 1.83 Å
O ×4 at 0.0000 0.6230 0.3005; neighbours 2 Al at 1.72 Å, 1 Li at 1.82 Å
O ×8 at 0.6628 0.8427 0.3195; neighbours 2 Al at 1.73 Å, 1 Na at 2.19 Å
O ×4 at 0.7500 0.2500 0.1502; neighbours 2 Al at 1.66 Å
O ×8 at 0.7220 0.9048 0.1099; neighbours 1 Si at 1.61 Å, 1 Al at 1.81 Å, 1 Li at 1.91 Å
O ×8 at 0.9036 0.7194 0.1100; neighbours 1 Si at 1.61 Å, 1 Al at 1.80 Å, 1 Li at 1.91 Å
Volume 424.0 Å³ per formula unit, formation energy -63.60 eV per formula unit

---

### SmHoHg2
Space group Fm-3m (No. 225), 16 atoms in the conventional cell
Cell: a = 7.372 Å
Sm ×4 at 0.0000 0.5000 0.0000; neighbours 8 Hg at 3.19 Å, 6 Ho at 3.69 Å
Ho ×4 at 0.0000 0.0000 0.0000; neighbours 8 Hg at 3.19 Å, 6 Sm at 3.69 Å
Hg ×8 at 0.7500 0.7500 0.7500; neighbours 4 Sm at 3.19 Å, 4 Ho at 3.19 Å
Volume 100.2 Å³ per formula unit, formation energy -2.60 eV per formula unit

---

### SrMg14V
Space group Amm2 (No. 38), 32 atoms in the conventional cell
Cell: a = 10.395 Å, b = 6.404 Å, c = 11.423 Å
Sr ×2 at 0.5000 0.0000 0.6789; neighbours 2 V at 3.21 Å, 10 Mg at 3.26–3.32 Å
Mg ×2 at 0.0000 0.5000 0.6675; neighbours 12 Mg at 3.15–3.30 Å
Mg ×2 at 0.0000 0.0000 0.6648; neighbours 12 Mg at 3.12–3.31 Å
Mg ×4 at 0.5000 0.7459 0.4285; neighbours 2 V at 3.09–3.46 Å, 8 Mg at 3.15–3.35 Å, 2 Sr at 3.26–3.29 Å
Mg ×4 at 0.0000 0.7557 0.4165; neighbours 12 Mg at 3.08–3.36 Å
Mg ×8 at 0.2454 0.7426 0.5799; neighbours 10 Mg at 3.11–3.37 Å, 1 V at 3.21 Å, 1 Sr at 3.32 Å
Mg ×4 at 0.2673 0.0000 0.3237; neighbours 1 V at 3.05 Å, 11 Mg at 3.15–3.37 Å
Mg ×4 at 0.2343 0.5000 0.3356; neighbours 11 Mg at 3.08–3.36 Å, 1 Sr at 3.29 Å
V ×2 at 0.5000 0.5000 0.6609; neighbours 10 Mg at 3.05–3.46 Å, 2 Sr at 3.21 Å
Volume 380.2 Å³ per formula unit, formation energy 2.09 eV per formula unit


## Relaxed crystal structures (±0.05 eV/atom)

PbMn2V2O10
Space group C2/m (No. 12), 30 atoms in the conventional cell
Cell: a = 9.248 Å, b = 5.686 Å, c = 7.945 Å, β = 114.49 °
Mn ×4 at 0.2500 0.2500 0.5000; neighbours 6 O at 1.83–1.94 Å
V ×4 at 0.9370 0.5000 0.2503; neighbours 5 O at 1.63–2.68 Å
Pb ×2 at 0.5000 0.5000 0.0000; neighbours 6 O at 2.49–2.66 Å
O ×4 at 0.1761 0.0000 0.5872; neighbours 2 Mn at 1.83 Å
O ×4 at 0.3337 0.0000 0.4045; neighbours 2 V at 1.84–2.68 Å, 2 Mn at 1.92 Å
O ×8 at 0.0552 0.2559 0.2749; neighbours 1 V at 1.73 Å, 1 Mn at 1.94 Å, 1 Pb at 2.49 Å
O ×4 at 0.7000 0.0000 0.9606; neighbours 1 V at 1.63 Å, 1 Pb at 2.66 Å
Volume 190.1 Å³ per formula unit, formation energy -1.919 eV/atom

ZrBi
Space group Cmcm (No. 63), 24 atoms in the conventional cell
Cell: a = 3.835 Å, b = 10.710 Å, c = 14.320 Å
Zr ×8 at 0.5000 0.0723 0.3908; neighbours 7 Bi at 3.00–3.19 Å, 7 Zr at 3.40–4.03 Å
Zr ×4 at 0.5000 0.3904 0.2500; neighbours 5 Bi at 2.88–3.06 Å, 8 Zr at 3.40–3.96 Å
Bi ×4 at 0.0000 0.1764 0.2500; neighbours 7 Zr at 2.99–3.06 Å
Bi ×8 at 0.0000 0.1409 0.9500; neighbours 6 Zr at 2.88–3.19 Å, 3 Bi at 3.34 Å
Volume 49.0 Å³ per formula unit, formation energy -0.543 eV/atom

Sc2OsNi
Space group Fm-3m (No. 225), 16 atoms in the conventional cell
Cell: a = 6.357 Å
Sc ×8 at 0.7500 0.2500 0.2500; neighbours 4 Ni at 2.75 Å, 4 Os at 2.75 Å, 6 Sc at 3.18 Å
Ni ×4 at 0.0000 0.0000 0.0000; neighbours 8 Sc at 2.75 Å, 6 Os at 3.18 Å
Os ×4 at 0.5000 0.5000 0.5000; neighbours 8 Sc at 2.75 Å, 6 Ni at 3.18 Å
Volume 64.2 Å³ per formula unit, formation energy -0.466 eV/atom